## Relaxed crystal structures (calculated, machine-learned potential, ±0.05 eV per atom)

CoSb2
Space group Pnnm (No. 58), 6 atoms in the conventional cell
Cell: a = 5.576 Å, b = 6.373 Å, c = 3.346 Å
Co ×2 at 0.0000 0.0000 0.0000; neighbours 6 Sb at 2.53 Å, 2 Co at 3.35 Å
Sb ×4 at 0.1976 0.3577 0.0000; neighbours 3 Co at 2.53 Å, 1 Sb at 2.85 Å
Volume 59.5 Å³ per formula unit, formation energy -0.68 eV per formula unit

SmCoSb2
Space group P4/nmm (No. 129), 8 atoms in the conventional cell, origin choice 2
Cell: a = 4.294 Å, c = 9.636 Å
Sm ×2 at 0.2500 0.2500 0.7442; neighbours 4 Co at 3.19 Å, 9 Sb at 3.19–3.72 Å, 4 Sm at 4.29 Å
Co ×2 at 0.7500 0.2500 0.5000; neighbours 4 Sb at 2.54 Å, 4 Co at 3.04 Å, 4 Sm at 3.19 Å
Sb ×2 at 0.7500 0.2500 0.0000; neighbours 4 Sb at 3.04 Å, 4 Sm at 3.27 Å
Sb ×2 at 0.2500 0.2500 0.3586; neighbours 4 Co at 2.54 Å, 5 Sm at 3.19–3.72 Å
Volume 88.9 Å³ per formula unit, formation energy -3.07 eV per formula unit